## Crystal structure (calculated, ±0.03 eV/atom)

### CaCu3P4O14
Space group P2_1/c (No. 14), 44 atoms in the conventional cell
Cell: a = 7.227 Å, b = 7.646 Å, c = 9.338 Å, β = 110.03 °
Ca ×2 at 0.0000 0.0000 0.5000
Cu ×4 at 0.6878 0.1294 0.0220
Cu ×2 at 0.5000 0.0000 0.5000
P ×4 at 0.0937 0.9475 0.1986
P ×4 at 0.3925 0.2118 0.1969
O ×4 at 0.3460 0.3862 0.1149
O ×4 at 0.7980 0.3992 0.1360
O ×4 at 0.1283 0.8160 0.0887
O ×4 at 0.1800 0.1313 0.1691
O ×4 at 0.8818 0.5127 0.6788
O ×4 at 0.5129 0.7826 0.6295
O ×4 at 0.4967 0.4104 0.6234
Volume 242.4 Å³ per formula unit, formation energy -2.234 eV/atom

* * *

## Polymorphs of Ca2Cu2O5 (±1.4 kcal/mol)

A) Pbam, 100.2 Å³ per formula unit, energy above the lowest 25.7 kcal/mol; a = 5.532 Å, b = 9.960 Å, c = 3.637 Å
   Ca: 9 O at 2.40–2.66 Å
   Cu: 5 O at 1.80–2.32 Å
   O: 2 Cu at 1.80–2.32 Å, 3 to 4 Ca at 2.40–2.66 Å

B) Pna2_1, 114.8 Å³ per formula unit, energy above the lowest 0.0 kcal/mol; a = 10.355 Å, b = 3.506 Å, c = 12.644 Å
   Ca: 6 O at 2.24–2.47 Å
   Cu: 4 O at 1.81–1.86 Å
   O: 1 to 2 Cu at 1.81–1.86 Å, 2 to 3 Ca at 2.24–2.47 Å

C) Ima2, 106.0 Å³ per formula unit, energy above the lowest 35.8 kcal/mol; a = 15.073 Å, b = 5.324 Å, c = 5.286 Å
   Ca: 9 O at 2.31–2.92 Å
   Cu: 4 to 6 O at 1.83–2.03 Å
   O: 2 Cu at 1.83–2.03 Å, 2 to 4 Ca at 2.31–2.92 Å

* * *

## CaCu3G4O12, G = Ti, V, Cr, Mn, Fe, Co and Ni, space group Im-3 (No. 204) (±3 kJ/mol per atom)

compound     a (Å)  volume per formula unit (Å³)  G–O distance (Å)  formation energy from the elements (kJ/mol)
CaCu3Ti4O12  7.363  199.6                         1.95              -5020
CaCu3V4O12   7.252  190.7                         1.91              -4132
CaCu3Cr4O12  7.212  187.6                         1.93              -3530
CaCu3Mn4O12  7.181  185.2                         1.90              -3352
CaCu3Fe4O12  7.300  194.5                         1.97              -2758
CaCu3Co4O12  7.068  176.6                         1.89              -2361
CaCu3Ni4O12  7.120  180.5                         1.90              -2110

* * *

## Crystal structures (±1.2 kcal/mol per atom)

Ca3Cu2La5Mn6O24
Space group P1 (No. 1), 40 atoms in the conventional cell
Cell: a = 5.354 Å, b = 5.354 Å, c = 15.567 Å, α = 89.95 °, β = 89.90 °, γ = 90.00 °
Ca ×1 at 0.5352 0.4936 0.1199; neighbours 11 O at 2.32–3.08 Å
Ca ×1 at 0.4679 0.5064 0.8823; neighbours 11 O at 2.34–3.13 Å
Ca ×1 at 0.0375 0.0062 0.1223; neighbours 10 O at 2.33–3.06 Å
La ×1 at 0.9772 0.9979 0.8812; neighbours 12 O at 2.39–3.11 Å
La ×1 at 0.9709 0.9904 0.3743; neighbours 12 O at 2.42–3.31 Å
La ×1 at 0.5238 0.4905 0.6231; neighbours 12 O at 2.39–3.22 Å
La ×1 at 0.4714 0.5097 0.3746; neighbours 12 O at 2.42–3.30 Å
La ×1 at 0.0248 0.0089 0.6214; neighbours 12 O at 2.39–3.32 Å
Mn ×1 at 0.4999 0.9961 0.7581; neighbours 6 O at 1.84–1.95 Å
Mn ×1 at 0.5009 0.0043 0.2399; neighbours 6 O at 1.85–1.95 Å
Mn ×1 at 0.5007 0.9995 0.0036; neighbours 6 O at 1.86–1.95 Å
Mn ×1 at 0.9991 0.5024 0.7580; neighbours 6 O at 1.84–1.95 Å
Mn ×1 at 0.0011 0.5005 0.0039; neighbours 6 O at 1.86–1.94 Å
Mn ×1 at 0.0005 0.4963 0.2399; neighbours 6 O at 1.85–1.96 Å
Cu ×1 at 0.4981 0.0005 0.4988; neighbours 6 O at 1.92–2.24 Å
Cu ×1 at 0.9978 0.5001 0.4988; neighbours 6 O at 1.92–2.24 Å
O ×1 at 0.9919 0.5570 0.6413; neighbours 1 Mn at 1.84 Å, 1 Cu at 2.24 Å, 4 La at 2.45–2.96 Å
O ×1 at 0.9806 0.5749 0.1203; neighbours 2 Mn at 1.86–1.91 Å, 4 Ca at 2.33–3.06 Å
O ×1 at 0.7819 0.2169 0.5139; neighbours 2 Cu at 1.92 Å, 4 La at 2.39–3.15 Å
O ×1 at 0.7814 0.2180 0.7407; neighbours 2 Mn at 1.94 Å, 3 La at 2.53–2.72 Å
O ×1 at 0.7858 0.2143 0.2234; neighbours 2 Mn at 1.91 Å, 2 Ca at 2.35–2.58 Å, 2 La at 2.82–3.30 Å
O ×1 at 0.7864 0.2135 0.0176; neighbours 2 Mn at 1.92 Å, 3 Ca at 2.39–3.13 Å, 1 La at 2.62 Å
O ×1 at 0.7196 0.7188 0.7782; neighbours 2 Mn at 1.92 Å, 1 Ca at 2.39 Å, 3 La at 2.59–3.32 Å
O ×1 at 0.7186 0.7196 0.2619; neighbours 2 Mn at 1.95 Å, 2 La at 2.47–2.65 Å, 1 Ca at 2.71 Å
O ×1 at 0.7203 0.7194 0.9814; neighbours 2 Mn at 1.94 Å, 2 Ca at 2.35–2.66 Å, 1 La at 2.56 Å
O ×1 at 0.7132 0.7159 0.4846; neighbours 2 Cu at 1.92 Å, 4 La at 2.42–3.13 Å
O ×1 at 0.5017 0.0702 0.8808; neighbours 2 Mn at 1.95 Å, 2 Ca at 2.34–3.02 Å, 2 La at 2.58–2.83 Å
O ×1 at 0.5009 0.0602 0.3572; neighbours 1 Mn at 1.85 Å, 1 Cu at 2.23 Å, 4 La at 2.43–2.96 Å
O ×1 at 0.5027 0.9417 0.6412; neighbours 1 Mn at 1.84 Å, 1 Cu at 2.24 Å, 4 La at 2.43–2.95 Å
O ×1 at 0.4876 0.9252 0.1204; neighbours 2 Mn at 1.86–1.91 Å, 4 Ca at 2.32–3.05 Å
O ×1 at 0.2822 0.2841 0.5152; neighbours 2 Cu at 1.93 Å, 4 La at 2.39–3.18 Å
O ×1 at 0.2812 0.2803 0.0188; neighbours 2 Mn at 1.92 Å, 3 Ca at 2.38–2.64 Å, 1 La at 3.09 Å
O ×1 at 0.2755 0.2736 0.7381; neighbours 2 Mn at 1.94 Å, 3 La at 2.51–3.11 Å, 1 Ca at 2.77 Å
O ×1 at 0.2857 0.2868 0.2224; neighbours 2 Mn at 1.91 Å, 2 Ca at 2.35–2.54 Å, 2 La at 2.83–3.31 Å
O ×1 at 0.2224 0.7785 0.9856; neighbours 2 Mn at 1.92 Å, 1 La at 2.40 Å, 3 Ca at 2.54–3.08 Å
O ×1 at 0.2220 0.7774 0.7727; neighbours 2 Mn at 1.91 Å, 3 La at 2.44–3.22 Å, 1 Ca at 2.60 Å
O ×1 at 0.2129 0.7851 0.4853; neighbours 2 Cu at 1.92 Å, 4 La at 2.42–3.14 Å
O ×1 at 0.2178 0.7819 0.2608; neighbours 2 Mn at 1.95 Å, 2 La at 2.47–2.67 Å, 1 Ca at 2.65 Å
O ×1 at 0.0039 0.4403 0.3572; neighbours 1 Mn at 1.85 Å, 1 Cu at 2.23 Å, 4 La at 2.43–2.96 Å
O ×1 at 0.0170 0.4430 0.8809; neighbours 2 Mn at 1.94 Å, 2 La at 2.39–2.98 Å, 2 Ca at 2.44–2.96 Å
Volume 446.2 Å³ per formula unit, formation energy -2471 kcal/mol

---

Tl2Sr4CaCu4LaO14
Space group I4/mmm (No. 139), 52 atoms in the conventional cell
Cell: a = 5.335 Å, c = 24.263 Å
Sr ×4 at 0.5000 0.5000 0.6485; neighbours 9 O at 2.47–2.77 Å
Sr ×4 at 0.0000 0.0000 0.6463; neighbours 9 O at 2.51–2.71 Å
Ca ×2 at 0.0000 0.0000 0.5000; neighbours 8 O at 2.46 Å
La ×2 at 0.0000 0.0000 0.0000; neighbours 8 O at 2.48 Å
Tl ×4 at 0.0000 0.5000 0.7500; neighbours 6 O at 2.04–2.67 Å
Cu ×8 at 0.5000 0.0000 0.5724; neighbours 5 O at 1.89–2.26 Å
O ×8 at 0.5000 0.0000 0.6657; neighbours 1 Tl at 2.04 Å, 1 Cu at 2.26 Å, 4 Sr at 2.70 Å
O ×16 at 0.2484 0.2484 0.5656; neighbours 2 Cu at 1.89 Å, 1 Ca at 2.46 Å, 1 La at 2.48 Å, 2 Sr at 2.71–2.77 Å
O ×4 at 0.0000 0.0000 0.7496; neighbours 2 Sr at 2.47–2.51 Å, 4 Tl at 2.67 Å
Volume 345.3 Å³ per formula unit, formation energy -1213 kcal/mol

---

Ca2CuLa2Ti3O12
Space group P4/mmm (No. 123), 20 atoms in the conventional cell
Cell: a = 3.838 Å, c = 15.775 Å
Ca ×2 at 0.5000 0.5000 0.6212; neighbours 12 O at 2.71–2.74 Å
La ×2 at 0.5000 0.5000 0.8832; neighbours 12 O at 2.66–2.90 Å
Ti ×2 at 0.0000 0.0000 0.7445; neighbours 6 O at 1.89–1.94 Å
Ti ×1 at 0.0000 0.0000 0.5000; neighbours 6 O at 1.92 Å
Cu ×1 at 0.0000 0.0000 0.0000; neighbours 6 O at 1.92–2.14 Å
O ×2 at 0.0000 0.0000 0.8642; neighbours 1 Ti at 1.89 Å, 1 Cu at 2.14 Å, 4 La at 2.73 Å
O ×4 at 0.5000 0.0000 0.7453; neighbours 2 Ti at 1.92 Å, 2 Ca at 2.74 Å, 2 La at 2.90 Å
O ×2 at 0.5000 0.0000 0.0000; neighbours 2 Cu at 1.92 Å, 4 La at 2.66 Å
O ×2 at 0.0000 0.0000 0.6217; neighbours 2 Ti at 1.92–1.94 Å, 4 Ca at 2.71 Å
O ×2 at 0.5000 0.0000 0.5000; neighbours 2 Ti at 1.92 Å, 4 Ca at 2.71 Å
Volume 232.3 Å³ per formula unit, formation energy -1483 kcal/mol

---

CaMg6Cu
Space group Amm2 (No. 38), 16 atoms in the conventional cell
Cell: a = 4.889 Å, b = 6.266 Å, c = 12.091 Å
Ca ×2 at 0.0000 0.5000 0.3051; neighbours 10 Mg at 3.17–3.64 Å, 2 Cu at 3.24 Å
Mg ×4 at 0.0000 0.7481 0.0766; neighbours 7 Mg at 2.96–3.20 Å, 2 Cu at 2.97 Å, 2 Ca at 3.17–3.64 Å
Mg ×2 at 0.0000 0.0000 0.3477; neighbours 8 Mg at 3.09–3.17 Å, 2 Ca at 3.18 Å
Mg ×4 at 0.5000 0.2466 0.4387; neighbours 1 Cu at 2.77 Å, 8 Mg at 2.96–3.41 Å, 2 Ca at 3.33 Å
Mg ×2 at 0.5000 0.0000 0.1876; neighbours 10 Mg at 3.12–3.41 Å, 2 Cu at 3.21 Å
Cu ×2 at 0.5000 0.5000 0.1288; neighbours 8 Mg at 2.77–3.21 Å, 2 Ca at 3.24 Å
Volume 185.2 Å³ per formula unit, formation energy 10 kcal/mol

---

CaMg14Cu
Space group Amm2 (No. 38), 32 atoms in the conventional cell
Cell: a = 10.249 Å, b = 6.270 Å, c = 11.368 Å
Ca ×2 at 0.5000 0.5000 0.6835; neighbours 2 Cu at 3.16 Å, 10 Mg at 3.19–3.26 Å
Mg ×2 at 0.0000 0.5000 0.6661; neighbours 12 Mg at 3.11–3.27 Å
Mg ×2 at 0.0000 0.0000 0.6696; neighbours 12 Mg at 3.14–3.32 Å
Mg ×4 at 0.5000 0.7607 0.4357; neighbours 1 Cu at 2.82 Å, 8 Mg at 3.00–3.27 Å, 2 Ca at 3.24–3.26 Å
Mg ×4 at 0.0000 0.7438 0.4171; neighbours 12 Mg at 3.06–3.43 Å
Mg ×8 at 0.2490 0.7534 0.5801; neighbours 10 Mg at 3.05–3.38 Å, 1 Cu at 3.09 Å, 1 Ca at 3.24 Å
Mg ×4 at 0.2388 0.0000 0.3353; neighbours 11 Mg at 3.07–3.31 Å, 1 Ca at 3.19 Å
Mg ×4 at 0.2785 0.5000 0.3188; neighbours 1 Cu at 3.00 Å, 11 Mg at 3.10–3.43 Å
Cu ×2 at 0.5000 0.0000 0.6458; neighbours 8 Mg at 2.82–3.09 Å, 2 Ca at 3.16 Å
Volume 365.3 Å³ per formula unit, formation energy 11 kcal/mol

---

CaMg6CuO8
Space group P4/mmm (No. 123), 16 atoms in the conventional cell
Cell: a = 4.319 Å, c = 8.438 Å
Ca ×1 at 0.0000 0.0000 0.0000; neighbours 6 O at 2.16–2.23 Å
Mg ×1 at 0.0000 0.0000 0.5000; neighbours 6 O at 1.98–2.16 Å
Mg ×1 at 0.5000 0.5000 0.5000; neighbours 6 O at 2.13–2.16 Å
Mg ×4 at 0.0000 0.5000 0.2532; neighbours 6 O at 2.08–2.16 Å
Cu ×1 at 0.5000 0.5000 0.0000; neighbours 6 O at 2.09–2.16 Å
O ×2 at 0.0000 0.0000 0.2648; neighbours 5 Mg at 1.98–2.16 Å, 1 Ca at 2.23 Å
O ×2 at 0.5000 0.5000 0.2474; neighbours 1 Cu at 2.09 Å, 5 Mg at 2.13–2.16 Å
O ×2 at 0.0000 0.5000 0.0000; neighbours 2 Mg at 2.14 Å, 2 Cu at 2.16 Å, 2 Ca at 2.16 Å
O ×2 at 0.0000 0.5000 0.5000; neighbours 6 Mg at 2.08–2.16 Å
Volume 157.4 Å³ per formula unit, formation energy -1018 kcal/mol

* * *

## Crystal structures (±0.05 eV/atom)

CaCu2P2
Space group I4/mmm (No. 139), 10 atoms in the conventional cell
Cell: a = 4.015 Å, c = 9.674 Å
Ca ×2 at 0.5000 0.5000 0.5000; neighbours 8 P at 3.06 Å, 8 Cu at 3.14 Å, 4 Ca at 4.01 Å
Cu ×4 at 0.5000 0.0000 0.7500; neighbours 4 P at 2.38 Å, 4 Cu at 2.84 Å, 4 Ca at 3.14 Å
P ×4 at 0.0000 0.0000 0.6173; neighbours 1 P at 2.27 Å, 4 Cu at 2.38 Å, 4 Ca at 3.06 Å
Volume 78.0 Å³ per formula unit, formation energy -0.622 eV/atom

CaCu4P2
Space group P4_2/mnm (No. 136), 14 atoms in the conventional cell
Cell: a = 7.262 Å, c = 3.801 Å
Ca ×2 at 0.0000 0.0000 0.5000; neighbours 6 P at 2.89–2.94 Å, 12 Cu at 3.16–3.24 Å, 2 Ca at 3.80 Å
Cu ×8 at 0.6636 0.0852 0.0000; neighbours 3 P at 2.37–2.41 Å, 6 Cu at 2.58–2.68 Å, 3 Ca at 3.16–3.24 Å
P ×4 at 0.7814 0.7814 0.0000; neighbours 6 Cu at 2.37–2.41 Å, 3 Ca at 2.89–2.94 Å
Volume 100.2 Å³ per formula unit, formation energy -0.504 eV/atom

Ca3Cu2Zn2P4
Space group P-3m1 (No. 164), 11 atoms in the conventional cell
Cell: a = 4.034 Å, c = 14.543 Å
Ca ×2 at 0.0000 0.0000 0.2666; neighbours 6 P at 2.92–3.03 Å, 3 Cu at 3.02 Å, 3 Zn at 3.41 Å, 7 Ca at 3.88–4.03 Å
Ca ×1 at 0.0000 0.0000 0.0000; neighbours 6 P at 3.03 Å, 6 Cu at 3.04 Å, 8 Ca at 3.88–4.03 Å
Zn ×2 at 0.6667 0.3333 0.5620; neighbours 4 P at 2.44–2.53 Å, 3 Zn at 2.95 Å, 3 Ca at 3.41 Å
Cu ×2 at 0.6667 0.3333 0.1343; neighbours 3 P at 2.33 Å, 6 Ca at 3.02–3.04 Å
P ×2 at 0.6667 0.3333 0.8666; neighbours 3 Cu at 2.33 Å, 6 Ca at 3.03 Å
P ×2 at 0.6667 0.3333 0.3882; neighbours 4 Zn at 2.44–2.53 Å, 3 Ca at 2.92 Å
Volume 204.9 Å³ per formula unit, formation energy -0.892 eV/atom

Ca4Cu3Zn2P5
Space group P6_3/mmc (No. 194), 28 atoms in the conventional cell
Cell: a = 4.036 Å, c = 36.834 Å
Ca ×4 at 0.0000 0.0000 0.3027; neighbours 6 P at 3.03 Å, 6 Cu at 3.03 Å, 8 Ca at 3.87–4.04 Å
Ca ×4 at 0.0000 0.0000 0.4079; neighbours 6 P at 2.92–3.03 Å, 3 Cu at 3.02 Å, 3 Zn at 3.41 Å, 7 Ca at 3.87–4.04 Å
Zn ×4 at 0.3333 0.6667 0.9755; neighbours 4 P at 2.44–2.53 Å, 3 Zn at 2.95 Å, 3 Ca at 3.41 Å
Cu ×2 at 0.6667 0.3333 0.2500; neighbours 3 P at 2.33 Å, 6 Ca at 3.03 Å
Cu ×4 at 0.3333 0.6667 0.1443; neighbours 3 P at 2.33 Å, 6 Ca at 3.02–3.04 Å
P ×4 at 0.3333 0.6667 0.8553; neighbours 3 Cu at 2.33 Å, 6 Ca at 3.03 Å
P ×4 at 0.3333 0.6667 0.0441; neighbours 4 Zn at 2.44–2.53 Å, 3 Ca at 2.92 Å
P ×2 at 0.3333 0.6667 0.2500; neighbours 3 Cu at 2.33 Å, 6 Ca at 3.03 Å
Volume 259.8 Å³ per formula unit, formation energy -0.905 eV/atom

Ca2PdCu
Space group Fm-3m (No. 225), 16 atoms in the conventional cell
Cell: a = 7.054 Å
Ca ×8 at 0.7500 0.7500 0.7500; neighbours 4 Pd at 3.05 Å, 4 Cu at 3.05 Å, 6 Ca at 3.53 Å
Cu ×4 at 0.0000 0.0000 0.5000; neighbours 8 Ca at 3.05 Å
Pd ×4 at 0.5000 0.0000 0.5000; neighbours 8 Ca at 3.05 Å
Volume 87.7 Å³ per formula unit, formation energy -0.316 eV/atom

Ca2RhCu
Space group Amm2 (No. 38), 8 atoms in the conventional cell
Cell: a = 4.197 Å, b = 4.103 Å, c = 10.565 Å
Ca ×2 at 0.5000 0.5000 0.6082; neighbours 3 Rh at 2.99–3.11 Å, 4 Cu at 3.05 Å, 10 Ca at 3.65–4.20 Å
Ca ×2 at 0.0000 0.0000 0.3913; neighbours 3 Cu at 2.98–3.12 Å, 4 Rh at 3.05 Å, 10 Ca at 3.65–4.20 Å
Cu ×2 at 0.0000 0.0000 0.6868; neighbours 2 Rh at 2.49 Å, 7 Ca at 2.98–3.12 Å
Rh ×2 at 0.5000 0.5000 0.3135; neighbours 2 Cu at 2.49 Å, 7 Ca at 2.99–3.11 Å
Volume 91.0 Å³ per formula unit, formation energy -0.174 eV/atom

CaCu3ScSe4
Space group P-43m (No. 215), 9 atoms in the conventional cell
Cell: a = 6.004 Å
Ca ×1 at 0.0000 0.0000 0.0000; neighbours 4 Se at 2.73 Å
Sc ×1 at 0.5000 0.5000 0.5000; neighbours 4 Se at 2.47 Å
Cu ×3 at 0.5000 0.0000 0.5000; neighbours 4 Se at 2.56 Å
Se ×4 at 0.7371 0.7371 0.7371; neighbours 1 Sc at 2.47 Å, 3 Cu at 2.56 Å, 1 Ca at 2.73 Å
Volume 216.5 Å³ per formula unit, formation energy -1.034 eV/atom

TlCaCu3Se4
Space group P-43m (No. 215), 9 atoms in the conventional cell
Cell: a = 6.091 Å
Ca ×1 at 0.5000 0.5000 0.5000; neighbours 4 Se at 2.72 Å
Tl ×1 at 0.0000 0.0000 0.0000; neighbours 4 Se at 2.55 Å
Cu ×3 at 0.0000 0.5000 0.0000; neighbours 4 Se at 2.61 Å
Se ×4 at 0.2419 0.2419 0.2419; neighbours 1 Tl at 2.55 Å, 3 Cu at 2.61 Å, 1 Ca at 2.72 Å
Volume 225.9 Å³ per formula unit, formation energy -0.400 eV/atom